# Crystal structure (computed, ±0.05 eV/atom)

### C3H8F3NO3S
Space group P2_1/c (No. 14), 76 atoms in the conventional cell
Cell: a = 8.697 Å, b = 8.023 Å, c = 10.709 Å, β = 92.29 °
H ×4 at 0.3368 0.4063 0.3025
H ×4 at 0.1640 0.4844 0.3627
H ×4 at 0.2369 0.2855 0.4132
H ×4 at 0.2142 0.0466 0.2751
H ×4 at 0.1271 0.1353 0.6561
H ×4 at 0.1381 0.0760 0.1190
H ×4 at 0.3229 0.1569 0.1645
H ×4 at 0.0264 0.2634 0.2602
C ×4 at 0.7920 0.8701 0.8050
C ×4 at 0.3783 0.7245 0.0308
C ×4 at 0.2246 0.3726 0.3358
S ×4 at 0.1778 0.6576 0.0402
N ×4 at 0.1362 0.2116 0.7330
O ×4 at 0.1462 0.8149 0.6703
O ×4 at 0.1844 0.0169 0.5063
O ×4 at 0.0960 0.7646 0.9529
F ×4 at 0.4699 0.6353 0.1075
F ×4 at 0.4263 0.7073 0.9150
F ×4 at 0.3938 0.6153 0.5626
Volume 186.7 Å³ per formula unit, formation energy -0.843 eV/atom